Fe2P2NO11 polymorphs (computed, machine-learned potential, ±10 kJ/mol)

1) P2_1/c, 224.4 Å³ per formula unit, relative energy 373.5 kJ/mol
   Fe: 4 to 6 O at 1.80–1.88 Å
   P: 4 O at 1.51–1.56 Å
   O: 0 to 1 P at 1.51–1.56 Å, 0 to 2 Fe at 1.80–1.88 Å, 0 to 1 O at 1.20 Å

2) P2_1/c, 246.0 Å³ per formula unit, relative energy 0.0 kJ/mol
   Fe: 5 O at 1.86–2.11 Å
   P: 3 to 4 O at 1.46–1.55 Å
   N: 1 O at 1.14 Å
   O: 0 to 1 P at 1.46–1.55 Å, 0 to 3 Fe at 1.86–2.11 Å, 0 to 1 N at 1.14 Å, 0 to 1 O at 1.21 Å

* * *

Bond lengths by coordination number

| bond | neighbours | average length, median (Å) | average length, middle 80% (Å) | crystals | example |
| --- | --- | --- | --- | --- | --- |
| Fe–N | 6 | 2.06 | 1.92–2.17 | 19 | Fe3C8N8Br16 |
| Ru–N | 6 | 2.08 | 2.02–2.16 | 19 | Na4RuN6O13 |
| Os–N | 6 | 2.04 | 1.97–2.12 | 11 | KOsH18N6Cl4O8 |

* * *

{"bond": "Fe–N", "neighbours": "2", "average length, median (Å)": "1.85", "average length, middle 80% (Å)": "1.76–1.87", "crystals": "17", "example": "Sr5Fe2N4"}
{"bond": "Fe–N", "neighbours": "3", "average length, median (Å)": "1.84", "average length, middle 80% (Å)": "1.75–2.01", "crystals": "36", "example": "Ba3FeN3"}
{"bond": "Fe–N", "neighbours": "4", "average length, median (Å)": "1.98", "average length, middle 80% (Å)": "1.92–2.13", "crystals": "47", "example": "Mn10FeN8"}
{"bond": "Fe–N", "neighbours": "5", "average length, median (Å)": "2.08", "average length, middle 80% (Å)": "2.04–2.12", "crystals": "13", "example": "NiFe2N2"}
{"bond": "Fe–N", "neighbours": "6", "average length, median (Å)": "2.06", "average length, middle 80% (Å)": "1.92–2.17", "crystals": "19", "example": "FeC3N3"}

* * *

LiFeN polymorphs (±0.5 kcal/mol)

1) P-6m2, 38.5 Å³ per formula unit, relative energy 8.2 kcal/mol
   Li: 2 N at 2.00 Å
   Fe: 3 N at 1.92 Å
   N: 3 Fe at 1.92 Å, 2 Li at 2.00 Å

2) Pnma, 29.3 Å³ per formula unit, relative energy 0.0 kcal/mol
   Li: 3 N at 2.03 Å
   Fe: 3 N at 1.82–1.85 Å, 4 Fe at 2.61 Å
   N: 3 Fe at 1.82–1.85 Å, 3 Li at 2.03 Å

* * *

Bond lengths by coordination number

bond  neighbours  average length, median (Å)  average length, middle 80% (Å)  crystals  example
Fe–N  4           1.98                        1.92–2.13                       47        FeGeN2
Ru–N  4           1.90                        1.86–1.96                       31        Li3RuN2
Os–N  4           1.89                        1.82–1.96                       27        Sr7OsN6

* * *

G2Fe17N3 (R-3m), G = Ce, Pr, Nd, Sm, Tb and Dy (±5 kJ/mol per atom)

compound: Ce2Fe17N3, Pr2Fe17N3, Nd2Fe17N3, Sm2Fe17N3, Tb2Fe17N3, Dy2Fe17N3
a (Å): 8.693, 8.733, 8.713, 8.678, 8.634, 8.618
c (Å): 12.591, 12.598, 12.597, 12.591, 12.596, 12.607
volume per formula unit (Å³): 274.7, 277.3, 276.1, 273.7, 271.0, 270.3
G–N distance (Å): 2.51, 2.52, 2.52, 2.51, 2.49, 2.49
formation energy (kJ/mol): -455, -418, -426, -440, -453, -451

* * *

L5Fe2N4 (P4/ncc), L = Ca, Sr and Ba

| compound | a (Å) | c (Å) | L–N distance (Å) | formation energy from the elements (kJ/mol) |
| --- | --- | --- | --- | --- |
| Ca5Fe2N4 | 8.001 | 12.519 | 2.39 | -724 |
| Sr5Fe2N4 | 8.616 | 12.809 | 2.55 | -577 |
| Ba5Fe2N4 | 9.219 | 13.072 | 2.69 | -464 |

* * *

Coordination of Fe by N alone, 158 crystal sites

neighbours: 4, 3, 6, 5, 2, other
share: 34%, 30%, 14%, 11%, 11%, 1%